Crystal structures (calculated, ±3 kJ/mol per atom)

K3BiF6
Space group Fm-3m (No. 225), 40 atoms in the conventional cell
Cell: a = 9.382 Å
K ×8 at 0.7500 0.2500 0.7500; neighbours 12 F at 3.32 Å
K ×4 at 0.0000 0.0000 0.0000; neighbours 6 F at 2.47 Å
Bi ×4 at 0.0000 0.0000 0.5000; neighbours 6 F at 2.23 Å
F ×24 at 0.7372 0.0000 0.0000; neighbours 1 Bi at 2.23 Å, 5 K at 2.47–3.32 Å
Volume 206.4 Å³ per formula unit, formation energy -2554 kJ/mol
Same arrangement of atoms: K3MoBr6, K3PrBr6, Rb3GaI6, Na3AlCl6

K2LiBiF6
Space group Fm-3m (No. 225), 40 atoms in the conventional cell
Cell: a = 8.494 Å
K ×8 at 0.2500 0.2500 0.7500; neighbours 12 F at 3.00 Å
Li ×4 at 0.0000 0.0000 0.5000; neighbours 6 F at 2.02 Å
Bi ×4 at 0.0000 0.0000 0.0000; neighbours 6 F at 2.22 Å
F ×24 at 0.7619 0.0000 0.5000; neighbours 1 Li at 2.02 Å, 1 Bi at 2.22 Å, 4 K at 3.00 Å
Volume 153.2 Å³ per formula unit, formation energy -2646 kJ/mol
Same arrangement of atoms: Ba2SnWO6, Cs2AgAsBr6, Cs2AgGdCl6, K2NaScF6

K2TlBiF6
Space group Fm-3m (No. 225), 40 atoms in the conventional cell
Cell: a = 9.617 Å
K ×8 at 0.7500 0.2500 0.2500; neighbours 12 F at 3.40 Å
Tl ×4 at 0.0000 0.0000 0.5000; neighbours 6 F at 2.58 Å
Bi ×4 at 0.0000 0.0000 0.0000; neighbours 6 F at 2.23 Å
F ×24 at 0.7318 0.0000 0.5000; neighbours 1 Bi at 2.23 Å, 1 Tl at 2.58 Å, 4 K at 3.40 Å
Volume 222.3 Å³ per formula unit, formation energy -2262 kJ/mol
Same arrangement of atoms: Ba2YReO6, K2NaEuCl6, K2NaTaBr6, Sr2NdVO6

La2Bi2S4OF
Space group P-4m2 (No. 115), 10 atoms in the conventional cell
Cell: a = 4.056 Å, c = 13.092 Å
La ×2 at 0.5000 0.0000 0.6073; neighbours 2 O at 2.47 Å, 2 F at 2.47 Å, 6 S at 3.04–3.82 Å
Bi ×2 at 0.5000 0.0000 0.1177; neighbours 6 S at 2.59–3.21 Å
S ×2 at 0.5000 0.0000 0.8727; neighbours 5 Bi at 2.87–3.21 Å, 1 La at 3.47 Å
S ×2 at 0.5000 0.0000 0.3152; neighbours 1 Bi at 2.59 Å, 5 La at 3.04–3.82 Å
O ×1 at 0.5000 0.5000 0.5000; neighbours 4 La at 2.47 Å
F ×1 at 0.0000 0.0000 0.5000; neighbours 4 La at 2.47 Å
Volume 215.4 Å³ per formula unit, formation energy -1922 kJ/mol

La4Bi4S8O3F
Space group I-42m (No. 121), 40 atoms in the conventional cell
Cell: a = 5.708 Å, c = 26.918 Å
La ×8 at 0.2601 0.2601 0.0492; neighbours 3 O at 2.35–2.42 Å, 1 F at 2.48 Å, 6 S at 3.07–3.86 Å
Bi ×8 at 0.2488 0.7512 0.1884; neighbours 6 S at 2.54–3.27 Å
S ×8 at 0.2522 0.2522 0.1903; neighbours 5 Bi at 2.85–3.27 Å, 1 La at 3.80 Å
S ×8 at 0.2461 0.7539 0.0942; neighbours 1 Bi at 2.54 Å, 5 La at 3.07–3.86 Å
O ×2 at 0.5000 0.5000 0.0000; neighbours 4 La at 2.35 Å
O ×4 at 0.5000 0.0000 0.0000; neighbours 4 La at 2.42 Å
F ×2 at 0.0000 0.0000 0.0000; neighbours 4 La at 2.48 Å
Volume 438.5 Å³ per formula unit, formation energy -3791 kJ/mol

LiBiF6
Space group R-3 (No. 148), 24 atoms in the conventional cell
Cell: a = 5.059 Å, c = 13.894 Å
Li ×3 at 0.3333 0.6667 0.1667; neighbours 6 F at 2.00 Å
Bi ×3 at 0.0000 0.0000 0.0000; neighbours 6 F at 1.98 Å
F ×18 at 0.6684 0.6965 0.0824; neighbours 1 Bi at 1.98 Å, 1 Li at 2.00 Å
Volume 102.6 Å³ per formula unit, formation energy -1707 kJ/mol
Same arrangement of atoms: FeSnF6, CoZrF6, ZnPbF6, CdPtF6


Bond lengths by coordination number

- Bi–F: neighbours 5, average length, median 2.14 Å, average length, middle 80% 2.13–2.34 Å, crystals 4, example RbBiF3
- Bi–F: neighbours 6, average length, median 2.22 Å, average length, middle 80% 1.98–2.24 Å, crystals 62, example BiF5
- Bi–F: neighbours 8, average length, median 2.35 Å, average length, middle 80% 2.32–2.37 Å, crystals 13, example KBi3F10